## Relaxed crystal structures (computed, ±1.2 kcal/mol per atom)

LiBa3
Space group Immm (No. 71), 8 atoms in the conventional cell
Cell: a = 4.553 Å, b = 6.840 Å, c = 13.629 Å
Ba ×4 at 0.5000 0.0000 0.7888
Ba ×2 at 0.0000 0.0000 0.5000
Li ×2 at 0.5000 0.5000 0.5000
Volume 212.2 Å³ per formula unit, formation energy 4 kcal/mol

Li4Ba
Space group P6_3/mmc (No. 194), 30 atoms in the conventional cell
Cell: a = 10.775 Å, c = 8.836 Å
Ba ×6 at 0.5274 0.0547 0.7500
Li ×2 at 0.0000 0.0000 0.0000
Li ×4 at 0.6667 0.3333 0.4179
Li ×6 at 0.9005 0.8010 0.7500
Li ×12 at 0.8364 0.6728 0.4353
Volume 148.1 Å³ per formula unit, formation energy -1 kcal/mol

LiBaMg6
Space group Amm2 (No. 38), 16 atoms in the conventional cell
Cell: a = 5.099 Å, b = 6.507 Å, c = 13.340 Å
Ba ×2 at 0.5000 0.5000 0.2050
Li ×2 at 0.0000 0.5000 0.3760
Mg ×4 at 0.0000 0.7468 0.0640
Mg ×2 at 0.0000 0.0000 0.2982
Mg ×4 at 0.5000 0.2343 0.4340
Mg ×2 at 0.5000 0.0000 0.1240
Volume 221.3 Å³ per formula unit, formation energy 12 kcal/mol

LiBaMg14
Space group P-6m2 (No. 187), 16 atoms in the conventional cell
Cell: a = 6.627 Å, c = 10.500 Å
Ba ×1 at 0.0000 0.0000 0.5000
Li ×1 at 0.0000 0.0000 0.0000
Mg ×3 at 0.9942 0.4971 0.0000
Mg ×3 at 0.0170 0.5085 0.5000
Mg ×6 at 0.1695 0.8305 0.2341
Mg ×2 at 0.6667 0.3333 0.2604
Volume 399.4 Å³ per formula unit, formation energy 24 kcal/mol
Same arrangement of atoms: Mg14MoZn, Mg14NbCu, Mg14CeTi, Mg14CoAl

LiBa2Mg
Space group Fm-3m (No. 225), 16 atoms in the conventional cell
Cell: a = 8.721 Å
Ba ×8 at 0.2500 0.7500 0.2500
Li ×4 at 0.0000 0.5000 0.5000
Mg ×4 at 0.0000 0.0000 0.5000
Volume 165.8 Å³ per formula unit, formation energy -3 kcal/mol
Same arrangement of atoms: Ac2CdTl, LiZnCd2, Pm2ZnIn, Pm2HgGe

Li2BaMg2Si2
Space group R-3m (No. 166), 21 atoms in the conventional cell
Cell: a = 4.546 Å, c = 25.934 Å
Ba ×3 at 0.0000 0.0000 0.0000
Li ×6 at 0.6667 0.3333 0.7628
Mg ×6 at 0.3333 0.6667 0.8022
Si ×6 at 0.3333 0.6667 0.9085
Volume 154.7 Å³ per formula unit, formation energy -59 kcal/mol
Same arrangement of atoms: Li2BaMg2Ge2